Crystal structures (calculated, ±5 kJ/mol per atom)

Ba4Mn3O10
Space group Cmce (No. 64), 68 atoms in the conventional cell
Cell: a = 5.663 Å, b = 13.060 Å, c = 12.697 Å
Ba ×8 at 0.0000 0.2568 0.8893
Ba ×8 at 0.0000 0.4635 0.6414
Mn ×8 at 0.0000 0.1255 0.6522
Mn ×4 at 0.0000 0.0000 0.5000
O ×8 at 0.7500 0.1169 0.7500
O ×16 at 0.2792 0.3965 0.4628
O ×8 at 0.0000 0.2631 0.6462
O ×8 at 0.5000 0.0335 0.1452
Volume 234.8 Å³ per formula unit, formation energy -4318 kJ/mol

---

CaHoRh2
Space group Fm-3m (No. 225), 16 atoms in the conventional cell
Cell: a = 6.743 Å
Ca ×4 at 0.5000 0.0000 0.0000
Ho ×4 at 0.5000 0.0000 0.5000
Rh ×8 at 0.2500 0.7500 0.7500
Volume 76.7 Å³ per formula unit, formation energy -215 kJ/mol

---

Ho2CdHg
Space group Fm-3m (No. 225), 16 atoms in the conventional cell
Cell: a = 7.311 Å
Ho ×8 at 0.7500 0.7500 0.2500
Cd ×4 at 0.0000 0.0000 0.5000
Hg ×4 at 0.0000 0.5000 0.5000
Volume 97.7 Å³ per formula unit, formation energy -196 kJ/mol

---

Fe4Mo2N
Space group I-4m2 (No. 119), 56 atoms in the conventional cell
Cell: a = 7.770 Å, c = 10.885 Å
Fe ×8 at 0.2502 0.0000 0.6244
Fe ×8 at 0.3347 0.5000 0.9174
Fe ×8 at 0.1653 0.5000 0.3350
Fe ×8 at 0.1936 0.1936 0.0000
Mo ×4 at 0.0000 0.0000 0.8109
Mo ×8 at 0.8056 0.3056 0.7500
Mo ×4 at 0.0000 0.5000 0.9432
N ×8 at 0.2474 0.0000 0.1208
Volume 82.1 Å³ per formula unit, formation energy -34 kJ/mol

---

YCo12B6
Space group R-3m (No. 166), 57 atoms in the conventional cell
Cell: a = 9.372 Å, c = 7.384 Å
Y ×3 at 0.6667 0.3333 0.3333
Co ×18 at 0.3677 0.3677 0.5000
Co ×18 at 0.1795 0.0897 0.6342
B ×18 at 0.7017 0.8509 0.6189
Volume 187.2 Å³ per formula unit, formation energy -548 kJ/mol

---

V2S5
Space group Pmmn (No. 59), 14 atoms in the conventional cell, origin choice 2
Cell: a = 4.297 Å, b = 13.828 Å, c = 5.753 Å
V ×4 at 0.7500 0.3990 0.6099
S ×4 at 0.2500 0.4292 0.4657
S ×4 at 0.7500 0.1113 0.9588
S ×2 at 0.2500 0.7500 0.5431
Volume 170.9 Å³ per formula unit, formation energy -344 kJ/mol

---

MoCo3
Space group Pm-3m (No. 221), 4 atoms in the conventional cell
Cell: a = 3.583 Å
Co ×3 at 0.0000 0.0000 0.5000
Mo ×1 at 0.5000 0.5000 0.5000
Volume 46.0 Å³ per formula unit, formation energy 6 kJ/mol

---

NiCrTa5S10
Space group P3m1 (No. 156), 34 atoms in the conventional cell
Cell: a = 3.314 Å, c = 60.343 Å
Ta ×1 at 0.0000 0.0000 0.1506
Ta ×1 at 0.0000 0.0000 0.3541
Ta ×1 at 0.0000 0.0000 0.5516
Ta ×1 at 0.0000 0.0000 0.7489
Ta ×1 at 0.0000 0.0000 0.9470
Ta ×1 at 0.0000 0.0000 0.0461
Ta ×1 at 0.0000 0.0000 0.2497
Ta ×1 at 0.0000 0.0000 0.4531
Ta ×1 at 0.0000 0.0000 0.6504
Ta ×1 at 0.0000 0.0000 0.8478
Cr ×1 at 0.0000 0.0000 0.0983
Cr ×1 at 0.0000 0.0000 0.3019
Ni ×1 at 0.0000 0.0000 0.5024
Ni ×1 at 0.0000 0.0000 0.6996
S ×1 at 0.6667 0.3333 0.0205
S ×1 at 0.6667 0.3333 0.2241
S ×1 at 0.6667 0.3333 0.4275
S ×1 at 0.6667 0.3333 0.6247
S ×1 at 0.6667 0.3333 0.8220
S ×1 at 0.3333 0.6667 0.1762
S ×1 at 0.3333 0.6667 0.3797
S ×1 at 0.3333 0.6667 0.5773
S ×1 at 0.3333 0.6667 0.7745
S ×1 at 0.3333 0.6667 0.9728
S ×1 at 0.3333 0.6667 0.1238
S ×1 at 0.3333 0.6667 0.3273
S ×1 at 0.3333 0.6667 0.5256
S ×1 at 0.3333 0.6667 0.7228
S ×1 at 0.3333 0.6667 0.9212
S ×1 at 0.6667 0.3333 0.0729
S ×1 at 0.6667 0.3333 0.2764
S ×1 at 0.6667 0.3333 0.4792
S ×1 at 0.6667 0.3333 0.6764
S ×1 at 0.6667 0.3333 0.8736
Volume 287.0 Å³ per formula unit, formation energy -1777 kJ/mol


Crystal structure (±0.05 eV per atom)

LaFe8Si5
Space group I4/mcm (No. 140), 56 atoms in the conventional cell
Cell: a = 7.963 Å, c = 11.538 Å
La ×4 at 0.5000 0.5000 0.2500; neighbours 8 Si at 3.23 Å, 16 Fe at 3.34 Å
Fe ×16 at 0.1113 0.6113 0.1745; neighbours 5 Si at 2.37–2.48 Å, 5 Fe at 2.49–2.52 Å, 2 La at 3.34 Å
Fe ×16 at 0.0619 0.2039 0.5000; neighbours 6 Fe at 2.40–3.39 Å, 5 Si at 2.41–2.61 Å, 2 La at 3.35 Å
Si ×16 at 0.6840 0.1840 0.1283; neighbours 8 Fe at 2.37–2.61 Å, 1 Si at 2.55 Å, 2 La at 3.23 Å
Si ×4 at 0.0000 0.5000 0.5000; neighbours 8 Fe at 2.37–2.41 Å, 4 Si at 2.55 Å
Volume 182.9 Å³ per formula unit, formation energy -4.68 eV per formula unit